Relaxed crystal structures (calculated, from a machine-learned potential, ±5 kJ/mol per atom)

Lu5Rh3
Space group P6_3/mcm (No. 193), 16 atoms in the conventional cell
Cell: a = 8.051 Å, c = 6.078 Å
Lu ×4 at 0.3333 0.6667 0.0000; neighbours 6 Rh at 2.89 Å, 11 Lu at 3.04–4.65 Å
Lu ×6 at 0.2490 0.0000 0.2500; neighbours 5 Rh at 2.82–3.27 Å, 10 Lu at 3.43–3.64 Å
Rh ×6 at 0.5995 0.0000 0.2500; neighbours 9 Lu at 2.82–3.27 Å, 2 Rh at 3.44 Å
Volume 170.6 Å³ per formula unit, formation energy -570 kJ/mol
Same arrangement of atoms: Tm5Ir3

---

LuRh
Space group Pm-3m (No. 221), 2 atoms in the conventional cell
Cell: a = 3.319 Å
Lu ×1 at 0.5000 0.5000 0.5000; neighbours 8 Rh at 2.87 Å, 6 Lu at 3.32 Å
Rh ×1 at 0.0000 0.0000 0.0000; neighbours 8 Lu at 2.87 Å, 6 Rh at 3.32 Å
Volume 36.6 Å³ per formula unit, formation energy -191 kJ/mol
Same arrangement of atoms: RhAl, HfOs, NiAl, TiNi

---

LuRh2Si2
Space group I4/mmm (No. 139), 10 atoms in the conventional cell
Cell: a = 3.998 Å, c = 9.790 Å
Lu ×2 at 0.5000 0.5000 0.5000; neighbours 10 Si at 3.06–3.71 Å, 8 Rh at 3.16 Å, 4 Lu at 4.00 Å
Si ×4 at 0.0000 0.0000 0.6207; neighbours 1 Si at 2.36 Å, 4 Rh at 2.37 Å, 5 Lu at 3.06–3.71 Å
Rh ×4 at 0.5000 0.0000 0.7500; neighbours 4 Si at 2.37 Å, 4 Rh at 2.83 Å, 4 Lu at 3.16 Å
Volume 78.2 Å³ per formula unit, formation energy -532 kJ/mol
Same arrangement of atoms: ThCu2Ge2, HoIr2Si2, DyNi2P2, SmPd2Si2

---

LuRh2Sn
Space group Fm-3m (No. 225), 16 atoms in the conventional cell
Cell: a = 6.479 Å
Lu ×4 at 0.5000 0.0000 0.0000; neighbours 8 Rh at 2.81 Å, 6 Sn at 3.24 Å, 12 Lu at 4.58 Å
Sn ×4 at 0.0000 0.0000 0.0000; neighbours 8 Rh at 2.81 Å, 6 Lu at 3.24 Å
Rh ×8 at 0.7500 0.2500 0.7500; neighbours 4 Sn at 2.81 Å, 4 Lu at 2.81 Å, 6 Rh at 3.24 Å
Volume 68.0 Å³ per formula unit, formation energy -352 kJ/mol
Same arrangement of atoms: AcRh2Pb, HoTaOs2, YbRh2Zn, TmNbOs2

---

YLuRh2
Space group Fm-3m (No. 225), 16 atoms in the conventional cell
Cell: a = 6.716 Å
Y ×4 at 0.0000 0.0000 0.5000; neighbours 8 Rh at 2.91 Å, 6 Lu at 3.36 Å, 12 Y at 4.75 Å
Lu ×4 at 0.5000 0.5000 0.0000; neighbours 8 Rh at 2.91 Å, 6 Y at 3.36 Å
Rh ×8 at 0.7500 0.2500 0.2500; neighbours 4 Y at 2.91 Å, 4 Lu at 2.91 Å, 6 Rh at 3.36 Å
Volume 75.7 Å³ per formula unit, formation energy -351 kJ/mol
Same arrangement of atoms: NdAg2Al, ScCo2Al, SmErRh2, TmRh2Pb

---

YbLuRh2
Space group Fm-3m (No. 225), 16 atoms in the conventional cell
Cell: a = 6.654 Å
Yb ×4 at 0.5000 0.0000 0.5000; neighbours 8 Rh at 2.88 Å, 6 Lu at 3.33 Å
Lu ×4 at 0.5000 0.0000 0.0000; neighbours 8 Rh at 2.88 Å, 6 Yb at 3.33 Å
Rh ×8 at 0.7500 0.2500 0.7500; neighbours 4 Lu at 2.88 Å, 4 Yb at 2.88 Å, 6 Rh at 3.33 Å
Volume 73.7 Å³ per formula unit, formation energy -307 kJ/mol
Same arrangement of atoms: FeNi2Ga, Hf2TcOs, HfPd2In, TiFe2As

---

LuRhZn
Space group Pnma (No. 62), 12 atoms in the conventional cell
Cell: a = 6.749 Å, b = 3.951 Å, c = 8.004 Å
Lu ×4 at 0.0396 0.2500 0.1797; neighbours 6 Rh at 2.83–4.07 Å, 6 Zn at 3.10–3.34 Å, 6 Lu at 3.53–3.95 Å
Zn ×4 at 0.1350 0.2500 0.5614; neighbours 4 Rh at 2.60–2.63 Å, 2 Zn at 2.86 Å, 6 Lu at 3.10–3.34 Å
Rh ×4 at 0.2536 0.2500 0.8726; neighbours 4 Zn at 2.60–2.63 Å, 6 Lu at 2.83–4.07 Å
Volume 53.4 Å³ per formula unit, formation energy -211 kJ/mol

---

LuRu3
Space group Pm-3m (No. 221), 4 atoms in the conventional cell
Cell: a = 3.966 Å
Lu ×1 at 0.0000 0.0000 0.0000; neighbours 12 Ru at 2.80 Å, 6 Lu at 3.97 Å
Ru ×3 at 0.0000 0.5000 0.5000; neighbours 8 Ru at 2.80 Å, 4 Lu at 2.80 Å
Volume 62.4 Å³ per formula unit, formation energy 46 kJ/mol
Same arrangement of atoms: TmAl3, HoPb3, HfIr3, DyIr3